## Relaxed crystal structures (computed, ±0.03 eV/atom)

SrCaNiP2O8
Space group P-1 (No. 2), 26 atoms in the conventional cell
Cell: a = 5.603 Å, b = 6.819 Å, c = 9.271 Å, α = 109.08 °, β = 101.39 °, γ = 98.48 °
Sr ×2 at 0.2683 0.8067 0.0656; neighbours 8 O at 2.54–2.93 Å
Ca ×2 at 0.0120 0.4241 0.6639; neighbours 6 O at 2.25–2.41 Å
Ni ×2 at 0.6438 0.8515 0.5588; neighbours 6 O at 1.99–2.31 Å
P ×2 at 0.3877 0.4167 0.2244; neighbours 4 O at 1.52–1.55 Å
P ×2 at 0.8430 0.0338 0.2998; neighbours 4 O at 1.51–1.56 Å
O ×2 at 0.8526 0.5655 0.8805; neighbours 1 P at 1.54 Å, 1 Ca at 2.34 Å, 2 Sr at 2.55–2.76 Å
O ×2 at 0.6111 0.4566 0.1589; neighbours 1 P at 1.52 Å, 1 Ca at 2.25 Å, 1 Sr at 2.55 Å
O ×2 at 0.6467 0.8009 0.7589; neighbours 1 P at 1.53 Å, 1 Ni at 1.99 Å, 1 Sr at 2.55 Å
O ×2 at 0.9559 0.1002 0.6908; neighbours 1 P at 1.56 Å, 1 Ni at 2.09 Å, 1 Ca at 2.29 Å, 1 Sr at 2.74 Å
O ×2 at 0.0097 0.7351 0.5949; neighbours 1 P at 1.55 Å, 2 Ca at 2.26–2.41 Å, 1 Ni at 2.31 Å
O ×2 at 0.2658 0.9952 0.8700; neighbours 1 P at 1.51 Å, 2 Sr at 2.54–2.61 Å
O ×2 at 0.4189 0.5900 0.3886; neighbours 1 P at 1.55 Å, 1 Ni at 1.99 Å, 1 Ca at 2.35 Å
O ×2 at 0.6333 0.9675 0.3746; neighbours 1 P at 1.56 Å, 2 Ni at 2.10–2.18 Å, 1 Sr at 2.93 Å
Volume 159.7 Å³ per formula unit, formation energy -2.844 eV/atom

---

RbPbI3
Space group Pnma (No. 62), 20 atoms in the conventional cell
Cell: a = 10.116 Å, b = 4.742 Å, c = 17.213 Å
Rb ×4 at 0.9152 0.7500 0.6728; neighbours 9 I at 3.76–4.00 Å
Pb ×4 at 0.6633 0.7500 0.4397; neighbours 6 I at 3.05–3.36 Å
I ×4 at 0.4696 0.2500 0.3817; neighbours 3 Pb at 3.23–3.36 Å, 2 Rb at 3.78–4.00 Å
I ×4 at 0.3061 0.7500 0.2161; neighbours 1 Pb at 3.05 Å, 4 Rb at 3.76–3.78 Å
I ×4 at 0.8423 0.2500 0.5083; neighbours 2 Pb at 3.21 Å, 3 Rb at 3.77–3.97 Å
Volume 206.4 Å³ per formula unit, formation energy -1.075 eV/atom

---

Na2TiSi2O8
Space group P-1 (No. 2), 52 atoms in the conventional cell
Cell: a = 5.219 Å, b = 8.652 Å, c = 15.015 Å, α = 105.13 °, β = 90.43 °, γ = 90.01 °
Na ×2 at 0.3721 0.3690 0.3342; neighbours 8 O at 2.33–2.72 Å
Na ×2 at 0.8736 0.9827 0.3376; neighbours 8 O at 2.30–2.78 Å
Na ×2 at 0.7515 0.2950 0.9847; neighbours 5 O at 2.15–2.74 Å
Na ×2 at 0.2441 0.0498 0.9961; neighbours 4 O at 2.17–2.33 Å
Ti ×2 at 0.8611 0.5820 0.3336; neighbours 6 O at 1.79–2.17 Å
Ti ×2 at 0.3616 0.7678 0.3355; neighbours 6 O at 1.79–2.15 Å
Si ×2 at 0.2121 0.6709 0.5286; neighbours 4 O at 1.60–1.65 Å
Si ×2 at 0.7119 0.8545 0.5282; neighbours 4 O at 1.60–1.65 Å
Si ×2 at 0.9357 0.2119 0.1924; neighbours 4 O at 1.59–1.66 Å
Si ×2 at 0.4342 0.0113 0.1963; neighbours 4 O at 1.58–1.66 Å
O ×2 at 0.0474 0.2296 0.4305; neighbours 2 Si at 1.64 Å, 2 Na at 2.40–2.71 Å
O ×2 at 0.5470 0.2075 0.4302; neighbours 2 Si at 1.64 Å, 2 Na at 2.43–2.69 Å
O ×2 at 0.7529 0.4778 0.4280; neighbours 1 Si at 1.60 Å, 1 Ti at 1.95 Å, 1 Na at 2.47 Å
O ×2 at 0.2522 0.9570 0.4307; neighbours 1 Si at 1.60 Å, 1 Ti at 1.96 Å, 1 Na at 2.45 Å
O ×2 at 0.9914 0.3902 0.2560; neighbours 1 Si at 1.61 Å, 1 Ti at 1.89 Å, 1 Na at 2.33 Å
O ×2 at 0.4940 0.8957 0.2623; neighbours 1 Si at 1.61 Å, 1 Ti at 1.89 Å, 1 Na at 2.30 Å
O ×2 at 0.9448 0.1907 0.0841; neighbours 1 Si at 1.59 Å, 3 Na at 2.18–2.33 Å
O ×2 at 0.4369 0.9210 0.0900; neighbours 1 Si at 1.58 Å, 3 Na at 2.15–2.25 Å
O ×2 at 0.5587 0.5810 0.2768; neighbours 2 Ti at 1.79–1.93 Å, 1 Na at 2.43 Å
O ×2 at 0.0592 0.7196 0.2780; neighbours 2 Ti at 1.79–1.93 Å, 1 Na at 2.42 Å
O ×2 at 0.6552 0.1541 0.2232; neighbours 2 Si at 1.65 Å, 2 Na at 2.62–2.78 Å
O ×2 at 0.1550 0.0987 0.2258; neighbours 2 Si at 1.65 Å, 2 Na at 2.63–2.72 Å
O ×2 at 0.2074 0.6295 0.4173; neighbours 1 Si at 1.62 Å, 2 Ti at 2.09–2.17 Å, 1 Na at 2.43 Å
O ×2 at 0.7066 0.7932 0.4171; neighbours 1 Si at 1.61 Å, 2 Ti at 2.09–2.15 Å, 1 Na at 2.43 Å
O ×2 at 0.6639 0.5766 0.0822; neighbours 1 O at 1.21 Å, 2 Na at 2.54–2.74 Å
O ×2 at 0.8449 0.6643 0.1066; neighbours 1 O at 1.21 Å, 1 Na at 2.60 Å
Volume 163.6 Å³ per formula unit, formation energy -2.715 eV/atom

---

Cs4CO4
Space group I-42m (No. 121), 18 atoms in the conventional cell
Cell: a = 9.511 Å, c = 5.698 Å
Cs ×8 at 0.8305 0.1695 0.1628; neighbours 5 O at 2.80–3.27 Å, 1 C at 2.98 Å
C ×2 at 0.0000 0.0000 0.5000; neighbours 4 O at 1.43 Å, 4 Cs at 2.98 Å
O ×8 at 0.9126 0.9126 0.3578; neighbours 1 C at 1.43 Å, 5 Cs at 2.80–3.27 Å
Volume 257.7 Å³ per formula unit, formation energy -1.461 eV/atom

---

V4O7
Space group P1 (No. 1), 22 atoms in the conventional cell
Cell: a = 5.113 Å, b = 8.148 Å, c = 9.630 Å, α = 112.21 °, β = 92.74 °, γ = 99.48 °
V ×1 at 0.9315 0.0592 0.2418; neighbours 5 O at 1.88–2.03 Å, 1 V at 2.77 Å
V ×1 at 0.9968 0.9567 0.7660; neighbours 5 O at 1.89–2.03 Å
V ×1 at 0.5691 0.8402 0.9578; neighbours 5 O at 1.68–1.99 Å
V ×1 at 0.3669 0.1716 0.0473; neighbours 5 O at 1.68–2.02 Å
V ×1 at 0.3382 0.3800 0.8594; neighbours 4 O at 1.85–1.94 Å, 1 V at 2.84 Å
V ×1 at 0.6674 0.6178 0.1304; neighbours 4 O at 1.84–1.98 Å, 1 V at 2.84 Å
V ×1 at 0.8953 0.9042 0.4531; neighbours 5 O at 1.75–1.92 Å, 2 V at 2.77–2.84 Å
V ×1 at 0.4558 0.0757 0.5418; neighbours 5 O at 1.71–1.96 Å, 1 V at 2.84 Å
O ×1 at 0.3874 0.6273 0.9853; neighbours 3 V at 1.88–1.98 Å
O ×1 at 0.5874 0.3660 0.0117; neighbours 3 V at 1.89–1.94 Å
O ×1 at 0.1850 0.9994 0.3764; neighbours 3 V at 1.87–2.03 Å
O ×1 at 0.7260 0.9959 0.6261; neighbours 3 V at 1.87–2.03 Å
O ×1 at 0.4401 0.2891 0.6643; neighbours 2 V at 1.71–1.88 Å
O ×1 at 0.7298 0.6858 0.3362; neighbours 2 V at 1.75–1.84 Å
O ×1 at 0.1113 0.2025 0.8962; neighbours 3 V at 1.85–2.02 Å
O ×1 at 0.8457 0.8186 0.0994; neighbours 3 V at 1.87–1.99 Å
O ×1 at 0.2663 0.9327 0.9113; neighbours 3 V at 1.86–2.00 Å
O ×1 at 0.6651 0.0799 0.0944; neighbours 3 V at 1.86–1.99 Å
O ×1 at 0.1823 0.9178 0.5948; neighbours 3 V at 1.89–1.96 Å
O ×1 at 0.7208 0.0678 0.4019; neighbours 3 V at 1.91–1.95 Å
O ×1 at 0.2099 0.2204 0.2036; neighbours 2 V at 1.68–1.92 Å
O ×1 at 0.7220 0.7916 0.8009; neighbours 2 V at 1.68–1.91 Å
Volume 181.8 Å³ per formula unit, formation energy -2.264 eV/atom

---

Hg19As10Br18
Space group P-1 (No. 2), 47 atoms in the conventional cell
Cell: a = 11.202 Å, b = 11.273 Å, c = 12.316 Å, α = 106.11 °, β = 105.63 °, γ = 108.97 °
Hg ×1 at 0.0000 0.5000 0.0000; neighbours 2 As at 2.54 Å, 4 Br at 3.11 Å
Hg ×2 at 0.3058 0.6899 0.8952; neighbours 2 As at 2.51 Å, 4 Br at 3.16–3.41 Å
Hg ×2 at 0.3039 0.9954 0.7754; neighbours 1 As at 2.47 Å, 3 Br at 2.51–2.97 Å
Hg ×2 at 0.6330 0.8918 0.8233; neighbours 2 As at 2.50 Å, 5 Br at 3.16–3.32 Å
Hg ×2 at 0.3249 0.3803 0.0002; neighbours 1 As at 2.51 Å, 5 Br at 2.57–3.46 Å
Hg ×2 at 0.9271 0.0772 0.7174; neighbours 2 As at 2.51 Å, 4 Br at 3.13–3.45 Å
Hg ×2 at 0.8690 0.3653 0.5903; neighbours 1 As at 2.48 Å, 4 Br at 2.49–3.44 Å
Hg ×2 at 0.2031 0.3018 0.5891; neighbours 2 As at 2.50–2.52 Å, 2 Br at 3.39–3.44 Å
Hg ×2 at 0.0719 0.2450 0.1825; neighbours 1 As at 2.51 Å, 3 Br at 2.61–2.81 Å
Hg ×2 at 0.4839 0.2058 0.5781; neighbours 1 As at 2.49 Å, 5 Br at 2.51–3.45 Å
As ×2 at 0.4491 0.9144 0.8966; neighbours 1 As at 2.41 Å, 3 Hg at 2.47–2.52 Å
As ×2 at 0.1668 0.4699 0.9028; neighbours 1 As at 2.40 Å, 3 Hg at 2.51–2.54 Å
As ×2 at 0.2173 0.1484 0.2874; neighbours 1 As at 2.44 Å, 3 Hg at 2.50 Å
As ×2 at 0.0404 0.2975 0.6968; neighbours 1 As at 2.40 Å, 3 Hg at 2.48–2.52 Å
As ×2 at 0.3710 0.3338 0.4890; neighbours 1 As at 2.44 Å, 2 Hg at 2.49 Å
Br ×2 at 0.4992 0.4147 0.2040; neighbours 4 Hg at 2.57–3.44 Å
Br ×2 at 0.1678 0.0948 0.9322; neighbours 4 Hg at 2.86–3.16 Å
Br ×2 at 0.8832 0.1992 0.9772; neighbours 5 Hg at 2.61–3.35 Å
Br ×2 at 0.7764 0.4807 0.7732; neighbours 5 Hg at 2.81–3.46 Å
Br ×2 at 0.4639 0.2838 0.8620; neighbours 5 Hg at 2.83–3.45 Å
Br ×2 at 0.9620 0.3449 0.3439; neighbours 4 Hg at 2.78–3.44 Å
Br ×2 at 0.8607 0.0148 0.4152; neighbours 3 Hg at 2.51–3.41 Å
Br ×2 at 0.6140 0.0894 0.6692; neighbours 4 Hg at 2.51–3.45 Å
Br ×2 at 0.6617 0.3221 0.4163; neighbours 3 Hg at 2.49–3.40 Å
Volume 1297.6 Å³ per formula unit, formation energy -0.387 eV/atom